# MgZn2Sb4O12 polymorphs (calculated, from a machine-learned potential, ±7 meV/atom)

A) P1, 224.1 Å³ per formula unit, relative energy 12 meV/atom; a = 4.731 Å, b = 4.830 Å, c = 9.978 Å, α = 82.1 °, β = 83.1 °, γ = 87.9 °
   Mg: 5 O at 1.92–2.31 Å
   Zn: 5 to 6 O at 1.98–2.29 Å
   Sb: 4 to 6 O at 1.90–2.25 Å
   O: 1 to 2 Sb at 1.90–2.25 Å, 0 to 1 Zn at 1.98–2.29 Å, 0 to 1 Mg at 1.92–2.31 Å
B) P1, 217.4 Å³ per formula unit, relative energy 0 meV/atom; a = 5.194 Å, b = 5.466 Å, c = 7.688 Å, α = 95.0 °, β = 90.0 °, γ = 90.4 °
   Mg: 6 O at 2.06–2.27 Å
   Zn: 5 O at 1.97–2.34 Å
   Sb: 3 to 6 O at 1.89–2.25 Å
   O: 0 to 1 Zn at 1.97–2.34 Å, 1 to 2 Sb at 1.89–2.25 Å, 0 to 1 Mg at 2.06–2.27 Å
C) P2, 229.9 Å³ per formula unit, relative energy 17 meV/atom; a = 4.703 Å, b = 10.307 Å, c = 4.749 Å, β = 92.9 °
   Mg: 4 O at 1.97–2.03 Å
   Zn: 4 to 6 O at 1.95–2.17 Å
   Sb: 4 to 6 O at 1.94–2.15 Å
   O: 0 to 1 Zn at 1.95–2.17 Å, 1 to 2 Sb at 1.94–2.15 Å, 0 to 1 Mg at 1.97–2.03 Å
D) Cm, 249.9 Å³ per formula unit, relative energy 30 meV/atom; a = 8.125 Å, b = 6.510 Å, c = 9.569 Å, β = 99.1 °
   Mg: 4 O at 1.92–1.99 Å
   Zn: 4 to 5 O at 1.92–2.11 Å
   Sb: 3 to 6 O at 1.88–2.05 Å
   O: 1 to 2 Sb at 1.88–2.05 Å, 0 to 1 Mg at 1.92–1.99 Å, 0 to 1 Zn at 1.92–2.11 Å

* * *

# MgZn2Ti3O8 polymorphs

1) C2/m, 150.6 Å³ per formula unit, energy above the lowest 0 meV/atom
   Mg: 6 O at 2.06–2.08 Å
   Ti: 6 O at 1.97–2.01 Å
   Ti: 6 O at 1.98–2.07 Å
   Zn: 4 O at 1.97–1.99 Å
   O: 1 Zn at 1.97 Å, 2 Ti at 1.97–2.06 Å, 1 Mg at 2.06 Å
   O: 2 Ti at 1.98 Å, 1 Zn at 1.98 Å, 1 Mg at 2.08 Å
   O: 1 Zn at 1.99 Å, 3 Ti at 2.01–2.07 Å
2) C2, 145.4 Å³ per formula unit, energy above the lowest 88 meV/atom
   Mg: 6 O at 2.03–2.13 Å
   Ti: 6 O at 1.89–2.17 Å
   Ti: 6 O at 1.99–2.02 Å
   Zn: 4 O at 1.96–2.12 Å
   O: 2 Zn at 1.99–2.12 Å, 2 Ti at 2.00–2.03 Å
   O: 2 Ti at 1.89–2.06 Å, 1 Zn at 1.97 Å, 1 Mg at 2.03 Å
   O: 1 Zn at 1.96 Å, 2 Ti at 1.99–2.17 Å, 1 Mg at 2.13 Å
   O: 3 Ti at 2.01–2.11 Å, 1 Mg at 2.06 Å
3) R-3m, 158.5 Å³ per formula unit, energy above the lowest 249 meV/atom
   Mg: 6 O at 1.99 Å
   Ti: 6 O at 2.02 Å
   Zn: 4 O at 1.87–2.10 Å
   O: 1 Mg at 1.99 Å, 2 Ti at 2.02 Å, 1 Zn at 2.10 Å
   O: 1 Zn at 1.87 Å, 3 Ti at 2.03 Å

* * *

# MgZn2V2O7 polymorphs

a) C2, 139.2 Å³ per formula unit, energy above the lowest 50 meV/atom; a = 6.238 Å, b = 9.087 Å, c = 5.157 Å, β = 107.8 °
   Mg: 5 O at 2.02 Å
   V: 5 O at 1.72–2.07 Å
   Zn: 4 to 6 O at 1.98–2.20 Å
   O: 1 to 2 V at 1.72–2.07 Å, 0 to 2 Zn at 1.98–2.20 Å, 0 to 1 Mg at 2.02 Å
b) P1, 137.1 Å³ per formula unit, energy above the lowest 0 meV/atom; a = 5.129 Å, b = 5.382 Å, c = 5.422 Å, α = 87.3 °, β = 73.8 °, γ = 72.6 °
   Mg: 6 O at 2.04–2.15 Å
   V: 5 O at 1.71–2.17 Å
   Zn: 4 to 5 O at 1.90–2.17 Å
   O: 1 to 2 V at 1.71–2.17 Å, 0 to 2 Zn at 1.90–2.17 Å, 0 to 1 Mg at 2.04–2.15 Å

* * *

# MgZn2W2O8 polymorphs (±8 kJ/mol)

1) P1, 151.5 Å³ per formula unit, relative energy 0.0 kJ/mol; a = 4.961 Å, b = 5.185 Å, c = 6.107 Å, α = 91.0 °, β = 90.7 °, γ = 105.3 °
   Mg: 6 O at 2.00–2.24 Å
   Zn: 4 to 6 O at 1.91–2.22 Å
   W: 6 O at 1.79–2.12 Å, 1 W at 2.61 Å
   O: 1 to 2 W at 1.79–2.12 Å, 1 to 2 Zn at 1.91–2.22 Å, 0 to 1 Mg at 2.00–2.24 Å

2) P2, 145.7 Å³ per formula unit, relative energy 194.6 kJ/mol; a = 4.882 Å, b = 5.876 Å, c = 5.087 Å, β = 93.2 °
   Mg: 6 O at 2.02–2.11 Å
   Zn: 4 O at 1.96–2.08 Å
   W: 6 O at 1.87–2.16 Å
   O: 1 to 2 W at 1.87–2.16 Å, 0 to 1 Mg at 2.02–2.11 Å, 0 to 2 Zn at 1.96–2.08 Å

3) P1, 157.1 Å³ per formula unit, relative energy 110.1 kJ/mol; a = 5.268 Å, b = 5.432 Å, c = 5.975 Å, α = 94.4 °, β = 93.9 °, γ = 112.1 °
   Mg: 5 O at 1.93–2.25 Å
   Zn: 4 to 5 O at 1.85–2.21 Å
   W: 6 O at 1.80–2.24 Å
   O: 1 to 2 W at 1.80–2.24 Å, 0 to 2 Zn at 1.85–2.21 Å, 0 to 1 Mg at 1.93–2.25 Å

4) C2, 167.2 Å³ per formula unit, relative energy 69.9 kJ/mol; a = 6.250 Å, b = 14.758 Å, c = 4.749 Å, β = 130.2 °
   Mg: 4 O at 1.95–1.99 Å
   Zn: 4 O at 1.96–2.08 Å
   W: 6 O at 1.88–2.18 Å
   O: 1 to 2 W at 1.88–2.18 Å, 0 to 1 Mg at 1.95–1.99 Å, 1 Zn at 1.96–2.08 Å

5) C2, 162.7 Å³ per formula unit, relative energy 101.0 kJ/mol; a = 6.104 Å, b = 13.998 Å, c = 4.844 Å, β = 128.1 °
   Mg: 4 O at 1.97–2.01 Å
   Zn: 6 O at 2.00–2.29 Å
   W: 6 O at 1.89–2.29 Å
   O: 1 to 2 W at 1.89–2.29 Å, 0 to 1 Mg at 1.97–2.01 Å, 1 to 2 Zn at 2.00–2.29 Å